# Crystal structures (computed, machine-learned potential, ±3 kJ/mol per atom)

### Ca2Bi3O8
Space group P1 (No. 1), 26 atoms in the conventional cell
Cell: a = 6.735 Å, b = 7.073 Å, c = 9.166 Å, α = 82.66 °, β = 89.96 °, γ = 61.65 °
Ca ×1 at 0.6733 0.6556 0.0604; neighbours 8 O at 2.29–3.05 Å
Ca ×1 at 0.2910 0.3829 0.5033; neighbours 6 O at 2.31–2.56 Å
Ca ×1 at 0.6636 0.6785 0.3871; neighbours 6 O at 2.27–2.57 Å
Ca ×1 at 0.3506 0.3113 0.8580; neighbours 7 O at 2.30–2.68 Å
Bi ×1 at 0.6788 0.1523 0.2542; neighbours 6 O at 2.01–2.25 Å
Bi ×1 at 0.8454 0.3085 0.7945; neighbours 7 O at 2.07–2.89 Å
Bi ×1 at 0.1640 0.1526 0.2473; neighbours 6 O at 2.02–2.22 Å
Bi ×1 at 0.8415 0.8280 0.7439; neighbours 6 O at 2.06–2.19 Å
Bi ×1 at 0.3286 0.8478 0.7266; neighbours 6 O at 2.23–2.49 Å
Bi ×1 at 0.1742 0.6642 0.0978; neighbours 8 O at 2.29–2.80 Å
O ×1 at 0.8656 0.2591 0.1019; neighbours 3 Bi at 2.17–2.79 Å, 1 Ca at 2.44 Å
O ×1 at 0.6628 0.1772 0.6649; neighbours 2 Bi at 2.19–2.27 Å, 2 Ca at 2.56–2.64 Å
O ×1 at 0.1456 0.2303 0.6952; neighbours 2 Bi at 2.07–2.36 Å, 2 Ca at 2.33–2.39 Å
O ×1 at 0.7897 0.8588 0.1914; neighbours 2 Bi at 2.01–2.50 Å, 2 Ca at 2.37–2.45 Å
O ×1 at 0.3465 0.8602 0.1790; neighbours 2 Bi at 2.02–2.37 Å, 2 Ca at 2.34–2.57 Å
O ×1 at 0.1414 0.6575 0.6483; neighbours 2 Bi at 2.06–2.40 Å, 2 Ca at 2.31–2.68 Å
O ×1 at 0.5528 0.9273 0.8632; neighbours 2 Bi at 2.09–2.27 Å, 2 Ca at 2.29–2.38 Å
O ×1 at 0.0219 0.4525 0.3111; neighbours 2 Bi at 2.04–2.80 Å, 3 Ca at 2.34–2.97 Å
O ×1 at 0.5130 0.4544 0.3165; neighbours 2 Bi at 2.04–2.73 Å, 3 Ca at 2.40–3.05 Å
O ×1 at 0.4316 0.5874 0.9207; neighbours 3 Bi at 2.23–2.89 Å, 2 Ca at 2.33–2.40 Å
O ×1 at 0.9793 0.0445 0.3873; neighbours 2 Bi at 2.10 Å
O ×1 at 0.0201 0.9471 0.8696; neighbours 4 Bi at 2.17–2.53 Å
O ×1 at 0.3643 0.2725 0.1113; neighbours 3 Bi at 2.22–2.42 Å, 1 Ca at 2.30 Å
O ×1 at 0.9832 0.5693 0.9211; neighbours 3 Bi at 2.12–2.79 Å, 2 Ca at 2.31–2.40 Å
O ×1 at 0.4586 0.0595 0.3975; neighbours 2 Bi at 2.19–2.25 Å, 2 Ca at 2.36–2.39 Å
O ×1 at 0.7126 0.6606 0.6349; neighbours 3 Bi at 2.11–2.49 Å, 1 Ca at 2.27 Å
Volume 190.1 Å³ per formula unit, formation energy -2112 kJ/mol

---

### CaBi2O5
Space group P1 (No. 1), 48 atoms in the conventional cell
Cell: a = 7.188 Å, b = 9.451 Å, c = 10.898 Å, α = 90.39 °, β = 90.89 °, γ = 93.92 °
Ca ×1 at 0.9111 0.3227 0.5696; neighbours 7 O at 2.32–2.61 Å
Ca ×1 at 0.7421 0.0086 0.0883; neighbours 7 O at 2.30–2.82 Å
Ca ×1 at 0.6319 0.6759 0.2460; neighbours 6 O at 2.25–2.39 Å
Ca ×1 at 0.3662 0.3208 0.7415; neighbours 6 O at 2.25–2.36 Å
Ca ×1 at 0.2604 0.0044 0.9325; neighbours 7 O at 2.31–2.88 Å
Ca ×1 at 0.0452 0.6739 0.4277; neighbours 6 O at 2.27–2.46 Å
Bi ×1 at 0.9460 0.3088 0.9297; neighbours 6 O at 2.12–2.61 Å
Bi ×1 at 0.0222 0.6475 0.7470; neighbours 6 O at 2.01–2.28 Å
Bi ×1 at 0.7252 0.9894 0.4365; neighbours 6 O at 2.20–2.60 Å
Bi ×1 at 0.5945 0.6242 0.5588; neighbours 6 O at 2.10–2.79 Å
Bi ×1 at 0.6238 0.6711 0.9371; neighbours 6 O at 2.05–2.37 Å
Bi ×1 at 0.6915 0.9824 0.7606; neighbours 6 O at 2.02–2.29 Å
Bi ×1 at 0.3182 0.0229 0.2468; neighbours 6 O at 2.05–2.21 Å
Bi ×1 at 0.4025 0.3626 0.0557; neighbours 6 O at 2.15–2.81 Å
Bi ×1 at 0.3724 0.3285 0.4374; neighbours 6 O at 2.05–2.24 Å
Bi ×1 at 0.2544 0.9829 0.5781; neighbours 6 O at 2.18–2.78 Å
Bi ×1 at 0.9787 0.3585 0.2531; neighbours 6 O at 1.99–2.22 Å
Bi ×1 at 0.0703 0.6911 0.0682; neighbours 7 O at 2.17–2.86 Å
O ×1 at 0.8813 0.5706 0.9232; neighbours 4 Bi at 2.14–2.55 Å
O ×1 at 0.8644 0.5611 0.5943; neighbours 2 Bi at 2.10–2.13 Å, 2 Ca at 2.32–2.46 Å
O ×1 at 0.8477 0.2431 0.1096; neighbours 2 Bi at 2.08–2.17 Å, 1 Ca at 2.30 Å
O ×1 at 0.9032 0.5620 0.2422; neighbours 2 Bi at 2.04–2.54 Å, 2 Ca at 2.29–2.45 Å
O ×1 at 0.8571 0.0737 0.6279; neighbours 2 Bi at 2.05–2.39 Å, 1 Ca at 2.45 Å
O ×1 at 0.7562 0.7568 0.4336; neighbours 2 Bi at 2.16–2.22 Å, 2 Ca at 2.27–2.32 Å
O ×1 at 0.8221 0.2488 0.3728; neighbours 2 Bi at 1.99–2.60 Å, 1 Ca at 2.32 Å
O ×1 at 0.7668 0.7621 0.7568; neighbours 4 Bi at 2.19–2.75 Å
O ×1 at 0.7955 0.7724 0.0730; neighbours 2 Bi at 2.10–2.17 Å, 2 Ca at 2.30–2.39 Å
O ×1 at 0.8744 0.0608 0.8956; neighbours 2 Bi at 2.06–2.39 Å, 2 Ca at 2.36–2.88 Å
O ×1 at 0.5500 0.9064 0.2623; neighbours 2 Bi at 2.06–2.36 Å, 2 Ca at 2.30–2.52 Å
O ×1 at 0.5060 0.5136 0.3756; neighbours 2 Bi at 2.06–2.31 Å, 1 Ca at 2.25 Å
O ×1 at 0.5373 0.9122 0.5822; neighbours 4 Bi at 2.18–2.79 Å
O ×1 at 0.4511 0.1071 0.0953; neighbours 2 Bi at 2.06–2.50 Å, 2 Ca at 2.35–2.38 Å
O ×1 at 0.4491 0.6166 0.0786; neighbours 3 Bi at 2.05–2.86 Å, 1 Ca at 2.28 Å
O ×1 at 0.5142 0.4791 0.8712; neighbours 2 Bi at 2.05–2.42 Å, 1 Ca at 2.25 Å
O ×1 at 0.5356 0.8711 0.9070; neighbours 2 Bi at 2.06–2.20 Å, 2 Ca at 2.44–2.72 Å
O ×1 at 0.4601 0.1201 0.4109; neighbours 4 Bi at 2.13–2.65 Å
O ×1 at 0.5609 0.3737 0.5810; neighbours 2 Bi at 2.08–2.38 Å, 2 Ca at 2.29–2.60 Å
O ×1 at 0.4666 0.0984 0.7747; neighbours 2 Bi at 2.02–2.78 Å, 2 Ca at 2.30–2.42 Å
O ×1 at 0.1147 0.9407 0.1282; neighbours 2 Bi at 2.05–2.44 Å, 2 Ca at 2.45–2.82 Å
O ×1 at 0.2230 0.2445 0.9236; neighbours 2 Bi at 2.12–2.17 Å, 2 Ca at 2.31–2.35 Å
O ×1 at 0.2336 0.2429 0.2646; neighbours 4 Bi at 2.20–2.81 Å
O ×1 at 0.1788 0.7458 0.6147; neighbours 2 Bi at 2.03–2.31 Å, 1 Ca at 2.32 Å
O ×1 at 0.2047 0.2285 0.5651; neighbours 2 Bi at 2.05–2.38 Å, 2 Ca at 2.35 Å
O ×1 at 0.1757 0.9131 0.3916; neighbours 2 Bi at 2.13–2.19 Å, 1 Ca at 2.42 Å
O ×1 at 0.1043 0.4481 0.7490; neighbours 2 Bi at 2.01–2.61 Å, 2 Ca at 2.30–2.61 Å
O ×1 at 0.1484 0.7732 0.8824; neighbours 2 Bi at 2.05–2.24 Å, 1 Ca at 2.33 Å
O ×1 at 0.1330 0.4460 0.4130; neighbours 2 Bi at 2.13–2.18 Å, 2 Ca at 2.29–2.58 Å
O ×1 at 0.1279 0.4313 0.0855; neighbours 4 Bi at 2.15–2.53 Å
Volume 123.1 Å³ per formula unit, formation energy -1208 kJ/mol

---

### Ca3Bi2O7
Space group P2_1 (No. 4), 24 atoms in the conventional cell
Cell: a = 5.805 Å, b = 5.970 Å, c = 10.455 Å, β = 105.64 °
Ca ×2 at 0.2916 0.6916 0.5058; neighbours 6 O at 2.33–2.73 Å
Ca ×2 at 0.0726 0.8160 0.1084; neighbours 6 O at 2.26–2.66 Å
Ca ×2 at 0.4655 0.8104 0.8945; neighbours 6 O at 2.27–2.74 Å
Bi ×2 at 0.8789 0.7523 0.7137; neighbours 6 O at 2.05–2.14 Å
Bi ×2 at 0.3359 0.2368 0.7098; neighbours 6 O at 2.10–2.80 Å
O ×2 at 0.4373 0.6994 0.0970; neighbours 1 Bi at 2.10 Å, 3 Ca at 2.26–2.39 Å
O ×2 at 0.1575 0.1970 0.0955; neighbours 1 Bi at 2.09 Å, 3 Ca at 2.27–2.34 Å
O ×2 at 0.8100 0.0475 0.2207; neighbours 2 Bi at 2.14–2.24 Å, 2 Ca at 2.33–2.57 Å
O ×2 at 0.8967 0.5267 0.1968; neighbours 2 Bi at 2.14–2.25 Å, 2 Ca at 2.32–2.43 Å
O ×2 at 0.3262 0.9568 0.3462; neighbours 2 Bi at 2.13–2.56 Å, 3 Ca at 2.35–2.73 Å
O ×2 at 0.9504 0.8565 0.5419; neighbours 2 Bi at 2.05–2.80 Å, 2 Ca at 2.33–2.42 Å
O ×2 at 0.5557 0.9289 0.6593; neighbours 2 Bi at 2.09–2.38 Å, 3 Ca at 2.37–2.74 Å
Volume 174.4 Å³ per formula unit, formation energy -2555 kJ/mol

---

### CaBi2O4
Space group P1 (No. 1), 42 atoms in the conventional cell
Cell: a = 6.704 Å, b = 7.031 Å, c = 17.226 Å, α = 91.13 °, β = 90.19 °, γ = 116.62 °
Ca ×1 at 0.1497 0.3316 0.0357; neighbours 4 O at 2.30–2.37 Å
Ca ×1 at 0.8505 0.6618 0.3364; neighbours 6 O at 2.32–2.47 Å
Ca ×1 at 0.6601 0.3195 0.1718; neighbours 6 O at 2.29–2.51 Å
Ca ×1 at 0.2105 0.3403 0.6634; neighbours 6 O at 2.31–2.42 Å
Ca ×1 at 0.9969 0.9638 0.5157; neighbours 5 O at 2.25–2.52 Å
Ca ×1 at 0.3558 0.6552 0.8303; neighbours 6 O at 2.35–2.49 Å
Bi ×1 at 0.6249 0.7898 0.1705; neighbours 5 O at 2.06–2.67 Å
Bi ×1 at 0.4842 0.0030 0.3698; neighbours 3 O at 2.03–2.12 Å
Bi ×1 at 0.5139 0.9898 0.9997; neighbours 4 O at 2.09–2.68 Å
Bi ×1 at 0.1600 0.8574 0.1675; neighbours 6 O at 2.14–2.81 Å
Bi ×1 at 0.9995 0.5115 0.5156; neighbours 4 O at 2.02–2.45 Å
Bi ×1 at 0.8594 0.6738 0.7239; neighbours 4 O at 2.12–2.71 Å
Bi ×1 at 0.4840 0.4717 0.4851; neighbours 5 O at 2.02–2.89 Å
Bi ×1 at 0.3340 0.1411 0.8268; neighbours 5 O at 2.07–2.60 Å
Bi ×1 at 0.1804 0.3283 0.2941; neighbours 4 O at 2.09–2.73 Å
Bi ×1 at 0.8647 0.2202 0.8356; neighbours 5 O at 2.10–2.82 Å
Bi ×1 at 0.5035 0.9674 0.6279; neighbours 4 O at 2.02–2.89 Å
Bi ×1 at 0.8923 0.7251 0.9652; neighbours 4 O at 2.03–2.60 Å
O ×1 at 0.7831 0.1240 0.0801; neighbours 2 Bi at 2.11–2.64 Å, 2 Ca at 2.37–2.45 Å
O ×1 at 0.4272 0.0536 0.2536; neighbours 2 Bi at 2.10–2.23 Å, 1 Ca at 2.33 Å
O ×1 at 0.3052 0.1370 0.0988; neighbours 2 Bi at 2.14–2.68 Å, 2 Ca at 2.34–2.46 Å
O ×1 at 0.3358 0.6953 0.0518; neighbours 3 Bi at 2.09–2.79 Å, 1 Ca at 2.30 Å
O ×1 at 0.1681 0.9201 0.4061; neighbours 1 Bi at 2.03 Å, 2 Ca at 2.30–2.39 Å
O ×1 at 0.9301 0.9238 0.2374; neighbours 3 Bi at 2.15–2.73 Å, 1 Ca at 2.42 Å
O ×1 at 0.8362 0.6439 0.6008; neighbours 3 Bi at 2.12–2.89 Å, 1 Ca at 2.52 Å
O ×1 at 0.9979 0.4818 0.2529; neighbours 2 Bi at 2.09–2.81 Å, 2 Ca at 2.39–2.45 Å
O ×1 at 0.6977 0.7556 0.4422; neighbours 1 Bi at 2.02 Å, 2 Ca at 2.25–2.32 Å
O ×1 at 0.7721 0.6345 0.1087; neighbours 3 Bi at 2.06–2.60 Å, 1 Ca at 2.29 Å
O ×1 at 0.6216 0.3317 0.4004; neighbours 2 Bi at 2.12–2.17 Å, 1 Ca at 2.42 Å
O ×1 at 0.5129 0.5286 0.2526; neighbours 2 Bi at 2.17–2.19 Å, 2 Ca at 2.47–2.51 Å
O ×1 at 0.5156 0.4875 0.7473; neighbours 2 Bi at 2.12–2.60 Å, 2 Ca at 2.32–2.38 Å
O ×1 at 0.2976 0.6459 0.5844; neighbours 3 Bi at 2.13–2.70 Å, 1 Ca at 2.41 Å
O ×1 at 0.3010 0.0966 0.5966; neighbours 1 Bi at 2.02 Å, 2 Ca at 2.28–2.34 Å
O ×1 at 0.0082 0.4632 0.7510; neighbours 2 Bi at 2.15–2.18 Å, 2 Ca at 2.42–2.49 Å
O ×1 at 0.1613 0.3274 0.9009; neighbours 2 Bi at 2.10–2.45 Å, 2 Ca at 2.32–2.43 Å
O ×1 at 0.2164 0.4535 0.4120; neighbours 3 Bi at 2.14–2.45 Å
O ×1 at 0.0569 0.0957 0.7602; neighbours 3 Bi at 2.07–2.71 Å, 1 Ca at 2.31 Å
O ×1 at 0.9367 0.2318 0.5645; neighbours 2 Bi at 2.02–2.89 Å, 2 Ca at 2.25–2.35 Å
O ×1 at 0.7633 0.4208 0.9231; neighbours 2 Bi at 2.03–2.35 Å
O ×1 at 0.6640 0.8362 0.9165; neighbours 3 Bi at 2.18–2.82 Å, 1 Ca at 2.38 Å
O ×1 at 0.4142 0.9293 0.7443; neighbours 2 Bi at 2.08–2.27 Å, 1 Ca at 2.35 Å
O ×1 at 0.1530 0.8321 0.8786; neighbours 2 Bi at 2.17 Å, 1 Ca at 2.36 Å
Volume 120.9 Å³ per formula unit, formation energy -1166 kJ/mol

---

### CaBi4O6
Space group P1 (No. 1), 33 atoms in the conventional cell
Cell: a = 6.772 Å, b = 9.596 Å, c = 9.868 Å, α = 87.34 °, β = 77.41 °, γ = 73.80 °
Ca ×1 at 0.0045 0.2087 0.0005; neighbours 7 O at 2.32–2.68 Å
Ca ×1 at 0.5773 0.0094 0.0216; neighbours 7 O at 2.39–2.53 Å
Ca ×1 at 0.1685 0.8184 0.9927; neighbours 6 O at 2.33–2.57 Å
Bi ×1 at 0.3206 0.0227 0.6873; neighbours 5 O at 2.03–2.75 Å
Bi ×1 at 0.2163 0.2013 0.3415; neighbours 3 O at 2.15–2.43 Å
Bi ×1 at 0.9546 0.7952 0.6741; neighbours 5 O at 2.07–2.79 Å
Bi ×1 at 0.8032 0.0036 0.3196; neighbours 2 O at 2.07–2.19 Å
Bi ×1 at 0.5810 0.6272 0.6304; neighbours 3 O at 2.03–2.13 Å
Bi ×1 at 0.7832 0.6192 0.9971; neighbours 5 O at 2.11–2.62 Å
Bi ×1 at 0.4090 0.7768 0.3078; neighbours 3 O at 2.15–2.76 Å
Bi ×1 at 0.1721 0.4114 0.7083; neighbours 4 O at 2.03–2.43 Å
Bi ×1 at 0.4204 0.4039 0.0419; neighbours 5 O at 2.12–2.56 Å
Bi ×1 at 0.9854 0.6084 0.3305; neighbours 3 O at 2.07–2.10 Å
Bi ×1 at 0.7505 0.2311 0.6931; neighbours 4 O at 2.05–2.24 Å
Bi ×1 at 0.5925 0.3352 0.3611; neighbours 3 O at 2.12–2.66 Å
O ×1 at 0.5059 0.9834 0.2815; neighbours 3 Bi at 2.19–2.43 Å, 1 Ca at 2.52 Å
O ×1 at 0.3004 0.0119 0.8957; neighbours 1 Bi at 2.03 Å, 3 Ca at 2.36–2.46 Å
O ×1 at 0.2951 0.2297 0.1212; neighbours 2 Bi at 2.12–2.15 Å, 2 Ca at 2.49–2.57 Å
O ×1 at 0.9267 0.0159 0.6629; neighbours 3 Bi at 2.07–2.75 Å
O ×1 at 0.8558 0.8074 0.8903; neighbours 2 Bi at 2.09–2.17 Å, 2 Ca at 2.47–2.57 Å
O ×1 at 0.9026 0.0121 0.1067; neighbours 1 Bi at 2.07 Å, 3 Ca at 2.32–2.53 Å
O ×1 at 0.6497 0.8297 0.6307; neighbours 3 Bi at 2.12–2.44 Å
O ×1 at 0.8338 0.5533 0.7352; neighbours 4 Bi at 2.13–2.67 Å
O ×1 at 0.4757 0.7819 0.0851; neighbours 2 Bi at 2.15–2.25 Å, 2 Ca at 2.38–2.48 Å
O ×1 at 0.3060 0.5291 0.2527; neighbours 4 Bi at 2.07–2.76 Å
O ×1 at 0.3169 0.6917 0.7812; neighbours 2 Bi at 2.03–2.79 Å, 1 Ca at 2.34 Å
O ×1 at 0.1184 0.4238 0.9185; neighbours 3 Bi at 2.03–2.56 Å, 1 Ca at 2.44 Å
O ×1 at 0.9663 0.6692 0.1260; neighbours 2 Bi at 2.10–2.11 Å, 1 Ca at 2.41 Å
O ×1 at 0.9417 0.4016 0.3504; neighbours 3 Bi at 2.08–2.60 Å
O ×1 at 0.0588 0.2312 0.7423; neighbours 3 Bi at 2.07–2.27 Å, 1 Ca at 2.50 Å
O ×1 at 0.6612 0.2153 0.9041; neighbours 2 Bi at 2.05–2.32 Å, 2 Ca at 2.39–2.68 Å
O ×1 at 0.6869 0.3467 0.1422; neighbours 2 Bi at 2.12–2.17 Å, 1 Ca at 2.37 Å
O ×1 at 0.4639 0.1936 0.6509; neighbours 3 Bi at 2.11–2.43 Å
Volume 200.3 Å³ per formula unit, formation energy -1503 kJ/mol

---

### CaBi2O6
Space group Pmn2_1 (No. 31), 18 atoms in the conventional cell
Cell: a = 7.938 Å, b = 5.753 Å, c = 5.506 Å
Ca ×2 at 0.0000 0.3254 0.5210; neighbours 8 O at 2.29–2.80 Å
Bi ×4 at 0.7508 0.7621 0.5040; neighbours 6 O at 2.05–2.12 Å
O ×4 at 0.1897 0.0636 0.6847; neighbours 2 Bi at 2.05–2.08 Å, 1 Ca at 2.31 Å
O ×4 at 0.8008 0.5407 0.7973; neighbours 2 Bi at 2.09–2.12 Å, 2 Ca at 2.52–2.80 Å
O ×2 at 0.0000 0.2197 0.1191; neighbours 2 Bi at 2.09 Å, 1 Ca at 2.29 Å
O ×2 at 0.0000 0.7154 0.3985; neighbours 2 Bi at 2.08 Å, 1 Ca at 2.34 Å
Volume 125.7 Å³ per formula unit, formation energy -1154 kJ/mol

---

### CaBi6P4O20
Space group P-1 (No. 2), 31 atoms in the conventional cell
Cell: a = 6.862 Å, b = 7.514 Å, c = 9.166 Å, α = 107.08 °, β = 93.88 °, γ = 112.39 °
Ca ×1 at 0.0000 0.5000 0.0000; neighbours 10 O at 2.37–3.12 Å
Bi ×2 at 0.8109 0.8039 0.3266; neighbours 6 O at 2.09–2.92 Å
Bi ×2 at 0.3365 0.6323 0.5121; neighbours 6 O at 2.16–2.71 Å
Bi ×2 at 0.4315 0.2860 0.0817; neighbours 8 O at 2.23–2.76 Å
P ×2 at 0.3393 0.8908 0.2530; neighbours 4 O at 1.53 Å
P ×2 at 0.9491 0.2332 0.2377; neighbours 4 O at 1.53 Å
O ×2 at 0.4472 0.4712 0.6344; neighbours 4 Bi at 2.16–2.56 Å
O ×2 at 0.1488 0.0028 0.8353; neighbours 1 P at 1.54 Å, 2 Bi at 2.32–2.61 Å
O ×2 at 0.3447 0.8164 0.0791; neighbours 1 P at 1.53 Å, 1 Bi at 2.38 Å, 1 Ca at 2.50 Å
O ×2 at 0.2256 0.6844 0.7608; neighbours 1 P at 1.54 Å, 2 Bi at 2.42–2.57 Å, 1 Ca at 3.12 Å
O ×2 at 0.5234 0.8822 0.3525; neighbours 1 P at 1.54 Å, 2 Bi at 2.27–2.71 Å
O ×2 at 0.8879 0.6694 0.8537; neighbours 1 P at 1.53 Å, 1 Ca at 2.37 Å, 1 Bi at 2.43 Å
O ×2 at 0.0536 0.2959 0.4104; neighbours 1 P at 1.55 Å, 2 Bi at 2.38–2.92 Å
O ×2 at 0.6430 0.8891 0.6903; neighbours 1 P at 1.53 Å, 2 Bi at 2.33–2.76 Å
O ×2 at 0.8788 0.2580 0.7303; neighbours 1 P at 1.54 Å, 1 Bi at 2.40 Å, 1 Ca at 2.46 Å
O ×2 at 0.3205 0.4078 0.9005; neighbours 3 Bi at 2.09–2.33 Å, 1 Ca at 2.68 Å
Volume 409.0 Å³ per formula unit, formation energy -6283 kJ/mol

---

### CaBi2P2O9
Space group P2_12_12_1 (No. 19), 56 atoms in the conventional cell
Cell: a = 6.888 Å, b = 7.004 Å, c = 15.929 Å
Ca ×4 at 0.0702 0.5041 0.0299; neighbours 7 O at 2.27–2.64 Å
Bi ×4 at 0.5908 0.5118 0.1357; neighbours 6 O at 2.14–2.51 Å
Bi ×4 at 0.0317 0.2400 0.2344; neighbours 7 O at 2.18–2.85 Å
P ×4 at 0.5905 0.0385 0.1651; neighbours 4 O at 1.52–1.58 Å
P ×4 at 0.5721 0.5200 0.9465; neighbours 4 O at 1.52–1.56 Å
O ×4 at 0.4153 0.8224 0.5968; neighbours 1 P at 1.55 Å, 1 Bi at 2.26 Å, 1 Ca at 2.52 Å
O ×4 at 0.5821 0.6853 0.8845; neighbours 1 P at 1.52 Å, 1 Ca at 2.57 Å, 1 Bi at 2.57 Å
O ×4 at 0.7318 0.9451 0.7276; neighbours 1 P at 1.58 Å, 2 Bi at 2.23–2.67 Å
O ×4 at 0.8889 0.4766 0.1704; neighbours 3 Bi at 2.14–2.45 Å, 1 Ca at 2.57 Å
O ×4 at 0.7435 0.5349 0.0102; neighbours 1 P at 1.56 Å, 1 Bi at 2.26 Å, 1 Ca at 2.28 Å
O ×4 at 0.9026 0.1557 0.6216; neighbours 1 P at 1.53 Å, 1 Bi at 2.34 Å, 1 Ca at 2.64 Å
O ×4 at 0.1071 0.3110 0.9043; neighbours 1 P at 1.53 Å, 1 Bi at 2.35 Å, 1 Ca at 2.43 Å
O ×4 at 0.5924 0.5737 0.2835; neighbours 1 P at 1.52 Å, 2 Bi at 2.39–2.85 Å
O ×4 at 0.8932 0.9706 0.9968; neighbours 1 P at 1.53 Å, 1 Ca at 2.27 Å, 1 Bi at 2.51 Å
Volume 192.1 Å³ per formula unit, formation energy -3110 kJ/mol